# Ternary fluorides from LiF and fluorides of group 5 (computed, machine-learned potential, ±6 kJ/mol)

| element | reaction | reaction energy per formula unit formed (kJ/mol) |
| --- | --- | --- |
| V | VF5 + LiF = LiVF6 | -30 |
| Nb | NbF5 + LiF = LiNbF6 | -62 |
| Ta | TaF5 + LiF = LiTaF6 | -75 |


# Average voltages against K, lowest structures at 0 K (±0.12 V)

composition without K  step                K per unit of it  voltage against K metal (V)
NaMoF6                 NaMoF6 to K2NaMoF6  0 to 2            3.67
NaVF6                  NaVF6 to K2NaVF6    0 to 2            4.82
NbF6                   KNbF6 to K3NbF6     1 to 3            1.85


# Average voltages against Zn, lowest structures at 0 K

| composition without Zn | step | Zn per unit of it | voltage against Zn metal (V) |
| --- | --- | --- | --- |
| VF5 | VF5 to ZnVF5 | 0 to 1 | 2.40 |
| WF6 | WF6 to ZnWF6 | 0 to 1 | 0.78 |


# Average voltages against Li, lowest structures at 0 K (±0.13 V)

{"composition without Li": "CaCrF6", "step": "CaCrF6 to LiCaCrF6", "Li per unit of it": "0 to 1", "voltage against Li metal (V)": "6.00"}
{"composition without Li": "CaNiF6", "step": "CaNiF6 to LiCaNiF6", "Li per unit of it": "0 to 1", "voltage against Li metal (V)": "6.42"}
{"composition without Li": "CaVF6", "step": "CaVF6 to LiCaVF6", "Li per unit of it": "0 to 1", "voltage against Li metal (V)": "4.63"}
{"composition without Li": "CdCrF6", "step": "CdCrF6 to LiCdCrF6", "Li per unit of it": "0 to 1", "voltage against Li metal (V)": "6.04"}


# Crystal structures (±0.9 kcal/mol per atom)

### NdZrF7
Space group P2_1 (No. 4), 18 atoms in the conventional cell
Cell: a = 6.195 Å, b = 5.819 Å, c = 8.367 Å, β = 102.33 °
Nd ×2; neighbours 8 F at 2.25–2.43 Å
Zr ×2; neighbours 6 F at 2.00–2.01 Å
F ×2; neighbours 2 Nd at 2.25–2.28 Å
F ×2; neighbours 1 Zr at 2.00 Å, 1 Nd at 2.33 Å
F ×2; neighbours 1 Zr at 2.01 Å, 1 Nd at 2.38 Å
F ×2; neighbours 1 Zr at 2.01 Å, 1 Nd at 2.41 Å
F ×2; neighbours 1 Zr at 2.00 Å, 1 Nd at 2.39 Å
F ×2; neighbours 1 Zr at 2.00 Å, 1 Nd at 2.43 Å
F ×2; neighbours 1 Zr at 2.01 Å, 1 Nd at 2.38 Å
Volume 147.3 Å³ per formula unit, formation energy −858 kcal/mol

### NiF3
Space group R-3 (No. 148), 24 atoms in the conventional cell
Cell: a = 4.749 Å, c = 12.915 Å
Ni ×3; neighbours 6 F at 1.78 Å
Ni ×3; neighbours 6 F at 1.96 Å
F ×18; neighbours 2 Ni at 1.78–1.96 Å
Volume 42.0 Å³ per formula unit, formation energy −161 kcal/mol

### NiF2
Space group P4_2/mnm (No. 136), 6 atoms in the conventional cell
Cell: a = 4.627 Å, c = 3.071 Å
Ni ×2; neighbours 6 F at 1.99 Å
F ×4; neighbours 3 Ni at 1.99 Å
Volume 32.9 Å³ per formula unit, formation energy −158 kcal/mol

### NiNpO3F6
Space group C2/c (No. 15), 44 atoms in the conventional cell
Cell: a = 10.686 Å, b = 7.152 Å, c = 8.351 Å, β = 104.50 °
Np ×4; neighbours 1 O at 1.79 Å, 6 F at 2.02–2.25 Å
Ni ×4; neighbours 2 O at 1.76 Å, 4 F at 1.90–1.95 Å
O ×8; neighbours 1 Ni at 1.76 Å
O ×4; neighbours 1 Np at 1.79 Å
F ×8; neighbours 1 Np at 2.02 Å
F ×8; neighbours 1 Ni at 1.95 Å, 1 Np at 2.19 Å
F ×8; neighbours 1 Ni at 1.90 Å, 1 Np at 2.25 Å
Volume 154.5 Å³ per formula unit, formation energy −447 kcal/mol

### Ni3OF5
Space group P2_1 (No. 4), 18 atoms in the conventional cell
Cell: a = 5.537 Å, b = 4.619 Å, c = 7.651 Å, β = 93.70 °
Ni ×2; neighbours 1 O at 1.92 Å, 5 F at 1.98–2.04 Å
Ni ×2; neighbours 1 O at 1.91 Å, 5 F at 2.00–2.03 Å
Ni ×2; neighbours 1 O at 1.93 Å, 5 F at 1.99–2.04 Å
O ×2; neighbours 3 Ni at 1.91–1.93 Å
F ×2; neighbours 3 Ni at 1.99 Å
F ×2; neighbours 3 Ni at 1.98–2.01 Å
F ×2; neighbours 3 Ni at 1.99–2.04 Å
F ×2; neighbours 3 Ni at 1.98–2.01 Å
F ×2; neighbours 3 Ni at 2.01–2.04 Å
Volume 97.6 Å³ per formula unit, formation energy −403 kcal/mol

### Ni3OF5
Space group P1 (No. 1), 18 atoms in the conventional cell
Cell: a = 5.532 Å, b = 5.536 Å, c = 7.206 Å, α = 72.49 °, β = 72.41 °, γ = 72.28 °
Ni ×1; neighbours 1 O at 1.91 Å, 5 F at 1.99–2.02 Å
Ni ×1; neighbours 6 F at 1.98–2.01 Å
Ni ×1; neighbours 1 O at 1.92 Å, 5 F at 1.99–2.04 Å
Ni ×1; neighbours 1 O at 1.92 Å, 5 F at 1.98–2.03 Å
Ni ×1; neighbours 1 O at 1.91 Å, 5 F at 2.00–2.02 Å
Ni ×1; neighbours 2 O at 1.91–1.94 Å, 4 F at 2.00–2.05 Å
O ×1; neighbours 3 Ni at 1.91–1.94 Å
O ×1; neighbours 3 Ni at 1.91–1.92 Å
F ×1; neighbours 3 Ni at 1.99–2.02 Å
F ×1; neighbours 3 Ni at 1.99–2.03 Å
F ×1; neighbours 3 Ni at 2.00–2.05 Å
F ×1; neighbours 3 Ni at 2.00–2.04 Å
F ×1; neighbours 3 Ni at 1.98–2.01 Å
F ×1; neighbours 3 Ni at 1.99 Å
F ×1; neighbours 3 Ni at 1.99–2.01 Å
F ×1; neighbours 3 Ni at 1.98–2.01 Å
F ×1; neighbours 3 Ni at 1.99–2.01 Å
F ×1; neighbours 3 Ni at 2.01 Å
Volume 97.5 Å³ per formula unit, formation energy −403 kcal/mol


# TF6 (Pnma), T = Mo, Tc, Ru and Rh (±0.7 kcal/mol per atom)

compound  a (Å)  b (Å)  c (Å)  volume per formula unit (Å³)  formation energy from the elements (kcal/mol)
MoF6      9.284  8.482  4.903  96.5                          -388
TcF6      9.228  8.435  4.872  94.8                          -293
RuF6      9.184  8.390  4.856  93.5                          -218
RhF6      9.191  8.385  4.854  93.5                          -165